# Crystal structures (computed, from a machine-learned potential, ±0.03 eV per atom)

YbBi2IO4
Space group P4/mmm (No. 123), 8 atoms in the conventional cell
Cell: a = 3.858 Å, c = 9.501 Å
Yb ×1 at 0.0000 0.0000 0.0000
Bi ×2 at 0.5000 0.5000 0.7429
I ×1 at 0.0000 0.0000 0.5000
O ×4 at 0.5000 0.0000 0.8590
Volume 141.4 Å³ per formula unit, formation energy -15.76 eV per formula unit
Same arrangement of atoms: PrBi2IO4, NdBi2IO4, LuBi2IO4, EuBi2IO4

MgMn5O9F
Space group P1 (No. 1), 16 atoms in the conventional cell
Cell: a = 4.984 Å, b = 5.161 Å, c = 7.859 Å, α = 108.76 °, β = 99.65 °, γ = 101.87 °
Mg ×1 at 0.9064 0.7833 0.2902
Mn ×1 at 0.2044 0.3951 0.4020
Mn ×1 at 0.0085 0.0268 0.0003
Mn ×1 at 0.6033 0.1788 0.2037
Mn ×1 at 0.7881 0.5756 0.5946
Mn ×1 at 0.3837 0.8149 0.7991
O ×1 at 0.9580 0.3767 0.1729
O ×1 at 0.5646 0.5427 0.3545
O ×1 at 0.1130 0.7314 0.5214
O ×1 at 0.3778 0.1672 0.9792
O ×1 at 0.6807 0.8497 0.0634
O ×1 at 0.2635 0.0405 0.2629
O ×1 at 0.8575 0.1852 0.4190
O ×1 at 0.4262 0.4575 0.6373
O ×1 at 0.0290 0.6706 0.8341
F ×1 at 0.7237 0.0020 0.7537
Volume 181.3 Å³ per formula unit, formation energy -33.76 eV per formula unit

Eu2GdTaO6
Space group Fm-3m (No. 225), 40 atoms in the conventional cell
Cell: a = 8.369 Å
Eu ×8 at 0.2500 0.7500 0.7500
Gd ×4 at 0.5000 0.5000 0.5000
Ta ×4 at 0.5000 0.0000 0.5000
O ×24 at 0.2354 0.5000 0.5000
Volume 146.6 Å³ per formula unit, formation energy -33.75 eV per formula unit
Same arrangement of atoms: K2LiAuF6, Cs2TlAuI6, K2HgScBr6, Ba2LuReO6

Sr2BiTiO6
Space group Fm-3m (No. 225), 40 atoms in the conventional cell
Cell: a = 8.181 Å
Sr ×8 at 0.2500 0.2500 0.2500
Ti ×4 at 0.0000 0.5000 0.0000
Bi ×4 at 0.0000 0.5000 0.5000
O ×24 at 0.7628 0.5000 0.0000
Volume 136.9 Å³ per formula unit, formation energy -25.77 eV per formula unit
Same arrangement of atoms: RbK2LuCl6, Cs2LiSbCl6, Ba2PuTaO6, Ba2LaNbO6